## Polymorphs of NaTmO2 (computed, from a machine-learned potential, ±3 kJ/mol)

A) I4_1/amd, 51.9 Å³ per formula unit, energy above the lowest 3.6 kJ/mol; a = 4.544 Å, c = 10.053 Å; origin choice 2
   Na (0.500, 0.250, 0.125): 6 O at 2.29–2.79 Å
   Tm (0.000, 0.750, 0.125): 6 O at 2.24–2.29 Å
   O (0.000, 0.750, 0.348): 3 Tm at 2.24–2.29 Å, 3 Na at 2.29–2.79 Å
B) C2/c, 52.2 Å³ per formula unit, energy above the lowest 0.0 kJ/mol; a = 6.556 Å, b = 13.016 Å, c = 5.839 Å, β = 123.0 °
   Na (0.500, 0.444, 0.250): 6 O at 2.38–2.66 Å
   Na (0.500, 0.320, 0.750): 6 O at 2.36–2.65 Å
   Tm (0.000, 0.307, 0.750): 6 O at 2.25 Å
   Tm (0.000, 0.567, 0.750): 6 O at 2.25–2.28 Å
   O (0.795, 0.563, 0.292): 3 Tm at 2.25–2.26 Å, 3 Na at 2.36–2.66 Å
   O (0.230, 0.688, 0.710): 3 Tm at 2.25–2.28 Å, 3 Na at 2.38–2.65 Å
C) R-3m, 53.2 Å³ per formula unit, energy above the lowest 2.1 kJ/mol; a = 3.351 Å, c = 16.422 Å
   Na (0.333, 0.667, 0.167): 6 O at 2.50 Å
   Tm (0.667, 0.333, 0.333): 6 O at 2.25 Å
   O (0.000, 0.000, 0.263): 3 Tm at 2.25 Å, 3 Na at 2.50 Å